Relaxed crystal structures (calculated, ±0.05 eV per atom)

### Eu3As4
Space group Fdd2 (No. 43), 56 atoms in the conventional cell
Cell: a = 14.552 Å, b = 17.507 Å, c = 5.845 Å
Eu ×16 at 0.5025 0.3333 0.7813; neighbours 8 As at 3.11–3.23 Å, 8 Eu at 4.02–4.27 Å
Eu ×8 at 0.7500 0.2500 0.0037; neighbours 8 As at 3.09–3.21 Å, 8 Eu at 4.02–4.27 Å
As ×16 at 0.8378 0.7466 0.0008; neighbours 2 As at 2.47–2.56 Å, 6 Eu at 3.11–3.23 Å
As ×16 at 0.5842 0.6690 0.2782; neighbours 1 As at 2.47 Å, 6 Eu at 3.09–3.21 Å
Volume 186.1 Å³ per formula unit, formation energy -7.92 eV per formula unit

---

### Al2O3
Space group Pbca (No. 61), 40 atoms in the conventional cell
Cell: a = 4.765 Å, b = 5.022 Å, c = 13.903 Å
Al ×8 at 0.5002 0.1841 0.5730; neighbours 6 O at 1.83–1.97 Å
Al ×8 at 0.4977 0.7463 0.6785; neighbours 6 O at 1.86–2.01 Å
O ×8 at 0.6431 0.1166 0.7033; neighbours 4 Al at 1.86–2.01 Å
O ×8 at 0.6531 0.8353 0.5498; neighbours 4 Al at 1.85–1.99 Å
O ×8 at 0.6977 0.9621 0.8766; neighbours 4 Al at 1.83–1.95 Å
Volume 41.6 Å³ per formula unit, formation energy -17.21 eV per formula unit

---

### CoCr3P6O24
Space group P1 (No. 1), 34 atoms in the conventional cell
Cell: a = 8.051 Å, b = 8.062 Å, c = 8.398 Å, α = 118.07 °, β = 90.36 °, γ = 119.73 °
Cr ×1 at 0.3634 0.7275 0.0835; neighbours 6 O at 1.77–1.90 Å
Cr ×1 at 0.1428 0.2863 0.4316; neighbours 6 O at 1.83–1.91 Å
Cr ×1 at 0.6416 0.2747 0.9120; neighbours 6 O at 1.74–1.87 Å
Co ×1 at 0.8517 0.7066 0.5609; neighbours 6 O at 1.84–1.90 Å
P ×1 at 0.4759 0.5032 0.2521; neighbours 4 O at 1.51–1.54 Å
P ×1 at 0.7459 0.2226 0.2587; neighbours 4 O at 1.52–1.54 Å
P ×1 at 0.0316 0.7782 0.2527; neighbours 4 O at 1.52–1.54 Å
P ×1 at 0.9722 0.2127 0.7447; neighbours 4 O at 1.51–1.60 Å
P ×1 at 0.2445 0.7786 0.7394; neighbours 4 O at 1.51–1.59 Å
P ×1 at 0.5355 0.5041 0.7486; neighbours 4 O at 1.52–1.55 Å
O ×1 at 0.6818 0.1819 0.0666; neighbours 1 P at 1.52 Å, 1 Cr at 1.87 Å
O ×1 at 0.8796 0.5624 0.0617; neighbours 1 P at 1.53 Å, 1 Cr at 1.86 Å
O ×1 at 0.5107 0.3815 0.0640; neighbours 1 P at 1.53 Å, 1 Cr at 1.83 Å
O ×1 at 0.3215 0.3245 0.2834; neighbours 1 P at 1.51 Å, 1 Cr at 1.91 Å
O ×1 at 0.3914 0.6275 0.2270; neighbours 1 P at 1.54 Å, 1 Cr at 1.80 Å
O ×1 at 0.6764 0.6995 0.4103; neighbours 1 P at 1.53 Å, 1 Co at 1.85 Å
O ×1 at 0.9638 0.2885 0.2962; neighbours 1 P at 1.54 Å, 1 Cr at 1.84 Å
O ×1 at 0.6068 0.9997 0.2461; neighbours 1 P at 1.52 Å, 1 Cr at 1.84 Å
O ×1 at 0.2450 0.8483 0.2431; neighbours 1 P at 1.54 Å, 1 Cr at 1.83 Å
O ×1 at 0.9672 0.2451 0.5820; neighbours 1 P at 1.51 Å, 1 Cr at 1.91 Å
O ×1 at 0.9925 0.0251 0.7167; neighbours 1 P at 1.51 Å, 1 Co at 1.88 Å
O ×1 at 0.2785 0.6100 0.5876; neighbours 1 P at 1.51 Å, 1 Cr at 1.91 Å
O ×1 at 0.7145 0.3941 0.4152; neighbours 1 P at 1.53 Å, 1 Co at 1.84 Å
O ×1 at 0.0091 0.9670 0.2856; neighbours 1 P at 1.52 Å, 1 Cr at 1.89 Å
O ×1 at 0.0179 0.7329 0.4122; neighbours 1 P at 1.54 Å, 1 Co at 1.84 Å
O ×1 at 0.7588 0.1572 0.7722; neighbours 1 P at 1.60 Å, 1 Cr at 1.74 Å
O ×1 at 0.3881 0.0074 0.7634; neighbours 1 P at 1.52 Å, 1 Cr at 1.86 Å
O ×1 at 0.0305 0.7137 0.7166; neighbours 1 P at 1.51 Å, 1 Co at 1.90 Å
O ×1 at 0.3236 0.3212 0.5980; neighbours 1 P at 1.55 Å, 1 Cr at 1.83 Å
O ×1 at 0.6124 0.3696 0.7575; neighbours 1 P at 1.52 Å, 1 Cr at 1.85 Å
O ×1 at 0.6784 0.6796 0.7064; neighbours 1 P at 1.52 Å, 1 Co at 1.86 Å
O ×1 at 0.5134 0.6357 0.9401; neighbours 1 P at 1.53 Å, 1 Cr at 1.88 Å
O ×1 at 0.1221 0.4295 0.9313; neighbours 1 P at 1.51 Å, 1 Cr at 1.90 Å
O ×1 at 0.3107 0.8037 0.9325; neighbours 1 P at 1.59 Å, 1 Cr at 1.77 Å
Volume 396.7 Å³ per formula unit, formation energy -67.83 eV per formula unit

---

### Ca2TbSbO6
Space group Fm-3m (No. 225), 40 atoms in the conventional cell
Cell: a = 8.241 Å
Ca ×8 at 0.7500 0.7500 0.2500; neighbours 12 O at 2.92 Å
Tb ×4 at 0.5000 0.5000 0.5000; neighbours 6 O at 2.18 Å
Sb ×4 at 0.0000 0.0000 0.0000; neighbours 6 O at 1.94 Å
O ×24 at 0.2359 0.5000 0.5000; neighbours 1 Sb at 1.94 Å, 1 Tb at 2.18 Å, 4 Ca at 2.92 Å
Volume 139.9 Å³ per formula unit, formation energy -28.04 eV per formula unit
Same arrangement of atoms: Cs2TlAsBr6, K2CuInCl6, K2AgMoBr6, K2HgBiI6

---

### MgGd2Ge2
Space group P4/mbm (No. 127), 10 atoms in the conventional cell
Cell: a = 7.273 Å, c = 4.261 Å
Gd ×4 at 0.3230 0.1770 0.0000; neighbours 6 Ge at 2.96–3.07 Å, 4 Mg at 3.42 Å, 7 Gd at 3.64–4.26 Å
Mg ×2 at 0.0000 0.0000 0.5000; neighbours 4 Ge at 2.88 Å, 8 Gd at 3.42 Å
Ge ×4 at 0.3772 0.8772 0.5000; neighbours 1 Ge at 2.53 Å, 2 Mg at 2.88 Å, 6 Gd at 2.96–3.07 Å
Volume 112.7 Å³ per formula unit, formation energy -4.32 eV per formula unit

---

### Li8MnO4F2
Space group Cmc2_1 (No. 36), 60 atoms in the conventional cell
Cell: a = 9.543 Å, b = 5.650 Å, c = 10.657 Å
Li ×4 at 0.0000 0.6763 0.2773; neighbours 4 O at 1.87–2.03 Å
Li ×4 at 0.0000 0.5706 0.6231; neighbours 3 O at 1.87–1.95 Å
Li ×8 at 0.8356 0.5012 0.9031; neighbours 2 O at 1.84–1.97 Å, 2 F at 1.91 Å
Li ×8 at 0.8496 0.1545 0.2611; neighbours 3 O at 1.94–1.99 Å, 1 F at 2.02 Å
Li ×8 at 0.8150 0.1961 0.6422; neighbours 3 O at 1.93–2.06 Å, 1 F at 2.07 Å
Mn ×4 at 0.0000 0.9637 0.5014; neighbours 2 O at 1.90–1.99 Å, 2 F at 2.09 Å
O ×4 at 0.0000 0.6403 0.4519; neighbours 4 Li at 1.84–1.87 Å, 1 Mn at 1.90 Å
O ×8 at 0.8296 0.5060 0.7181; neighbours 7 Li at 1.93–2.03 Å
O ×4 at 0.0000 0.0275 0.6853; neighbours 5 Li at 1.94–2.06 Å, 1 Mn at 1.99 Å
F ×8 at 0.8285 0.1720 0.4490; neighbours 4 Li at 1.91–2.07 Å, 1 Mn at 2.09 Å
Volume 143.7 Å³ per formula unit, formation energy -34.07 eV per formula unit